## Crystal structures (calculated, ±0.05 eV per atom)

### Cs2LiScCl6
Space group R-3m (No. 166), 60 atoms in the conventional cell
Cell: a = 7.205 Å, c = 35.522 Å
Cs ×6 at 0.0000 0.0000 0.1263; neighbours 12 Cl at 3.60–3.67 Å
Cs ×6 at 0.0000 0.0000 0.2892; neighbours 12 Cl at 3.61–3.67 Å
Li ×6 at 0.3333 0.6667 0.0774; neighbours 6 Cl at 2.51–2.60 Å
Sc ×3 at 0.6667 0.3333 0.3333; neighbours 6 Cl at 2.48 Å
Sc ×3 at 0.3333 0.6667 0.1667; neighbours 6 Cl at 2.47 Å
Cl ×18 at 0.4920 0.5080 0.1250; neighbours 1 Sc at 2.47 Å, 1 Li at 2.60 Å, 4 Cs at 3.60–3.64 Å
Cl ×18 at 0.5041 0.4959 0.2933; neighbours 1 Sc at 2.48 Å, 1 Li at 2.51 Å, 4 Cs at 3.61–3.67 Å
Volume 266.2 Å³ per formula unit, formation energy -24.35 eV per formula unit
Same arrangement of atoms: Cs2LiInCl6, Ba2NiTeO6, K2LiAlH6

### MgWRu2
Space group Fm-3m (No. 225), 16 atoms in the conventional cell
Cell: a = 6.131 Å
Mg ×4 at 0.5000 0.0000 0.0000; neighbours 8 Ru at 2.65 Å, 6 W at 3.07 Å
Ru ×8 at 0.7500 0.7500 0.2500; neighbours 4 Mg at 2.65 Å, 4 W at 2.65 Å, 6 Ru at 3.07 Å
W ×4 at 0.5000 0.5000 0.0000; neighbours 8 Ru at 2.65 Å, 6 Mg at 3.07 Å
Volume 57.6 Å³ per formula unit, formation energy -0.47 eV per formula unit
Same arrangement of atoms: LiHf2Ir, LiErAu2, HfMoTc2, Zr2TcIr

### FeW2O8
Space group P-1 (No. 2), 22 atoms in the conventional cell
Cell: a = 4.853 Å, b = 7.245 Å, c = 7.563 Å, α = 103.88 °, β = 92.25 °, γ = 91.10 °
Fe ×2 at 0.2449 0.6626 0.3302; neighbours 6 O at 1.80–2.14 Å
W ×2 at 0.7680 0.8450 0.6567; neighbours 6 O at 1.76–2.28 Å
W ×2 at 0.2618 0.6760 0.8500; neighbours 6 O at 1.74–2.27 Å
O ×2 at 0.9266 0.5602 0.2156; neighbours 1 Fe at 1.80 Å, 1 W at 1.87 Å
O ×2 at 0.5298 0.1072 0.1929; neighbours 2 W at 1.86–1.95 Å
O ×2 at 0.9622 0.8180 0.8980; neighbours 2 W at 1.80–2.07 Å
O ×2 at 0.1159 0.9195 0.3275; neighbours 1 W at 1.76 Å, 1 Fe at 1.98 Å
O ×2 at 0.6149 0.3228 0.9310; neighbours 1 W at 1.74 Å, 1 Fe at 2.14 Å
O ×2 at 0.0785 0.6988 0.5761; neighbours 2 W at 1.89–2.27 Å, 1 Fe at 2.02 Å
O ×2 at 0.5932 0.5643 0.6969; neighbours 1 Fe at 1.81 Å, 2 W at 2.08–2.28 Å
O ×2 at 0.5667 0.7872 0.4440; neighbours 1 W at 1.80 Å, 1 Fe at 1.86 Å
Volume 128.9 Å³ per formula unit, formation energy -20.42 eV per formula unit